# Crystal structures (computed, ±0.05 eV per atom)

SmPtSi
Space group I4_1md (No. 109), 12 atoms in the conventional cell
Cell: a = 4.126 Å, c = 14.307 Å
Sm ×4 at 0.0000 0.5000 0.0012
Si ×4 at 0.5000 0.0000 0.0829
Pt ×4 at 0.5000 0.0000 0.9159
Volume 60.9 Å³ per formula unit, formation energy -3.48 eV per formula unit

Na2Ca2Zr2SiS5O24
Space group P1 (No. 1), 108 atoms in the conventional cell
Cell: a = 8.716 Å, b = 8.718 Å, c = 23.073 Å, α = 88.26 °, β = 89.26 °, γ = 60.58 °
Na: neighbours 5 to 7 O at 2.22–2.92 Å
Ca: neighbours 6 to 8 O at 2.15–2.96 Å
Zr: neighbours 6 O at 1.90–2.24 Å
Si: neighbours 4 O at 1.57–1.69 Å
S: neighbours 4 O at 1.43–1.53 Å
O: neighbours 0 to 1 Si at 1.57–1.69 Å, 0 to 2 Ca at 2.15–2.96 Å, 0 to 1 Na at 2.22–2.92 Å, 0 to 1 S at 1.43–1.53 Å, 0 to 1 Zr at 1.90–2.24 Å
Volume 508.8 Å³ per formula unit, formation energy -87.20 eV per formula unit

Nb4Rh
Space group Fmmm (No. 69), 20 atoms in the conventional cell
Cell: a = 3.398 Å, b = 4.470 Å, c = 22.287 Å
Nb ×8 at 0.5000 0.0000 0.4078
Nb ×8 at 0.0000 0.0000 0.3032
Rh ×4 at 0.5000 0.0000 0.0000
Volume 84.6 Å³ per formula unit, formation energy -0.68 eV per formula unit